# Relaxed crystal structures (calculated, from a machine-learned potential, ±0.05 eV/atom)

Na3H12CPO11
Space group P2_1/c (No. 14), 112 atoms in the conventional cell
Cell: a = 9.218 Å, b = 12.050 Å, c = 12.014 Å, β = 123.99 °
Na ×4 at 0.1391 0.0520 0.7493
Na ×4 at 0.1645 0.7529 0.7974
Na ×4 at 0.5019 0.3441 0.2227
P ×4 at 0.6352 0.5978 0.2878
H ×4 at 0.3517 0.5403 0.8796
H ×4 at 0.4328 0.8885 0.9909
H ×4 at 0.3496 0.2509 0.8845
H ×4 at 0.4647 0.6165 0.0017
H ×4 at 0.0800 0.2316 0.5898
H ×4 at 0.0998 0.5755 0.6297
H ×4 at 0.3249 0.1870 0.9848
H ×4 at 0.8936 0.1843 0.4916
H ×4 at 0.1587 0.3935 0.8164
H ×4 at 0.3000 0.9406 0.0151
H ×4 at 0.9175 0.6333 0.5447
H ×4 at 0.0144 0.9118 0.8147
C ×4 at 0.6031 0.0927 0.2832
O ×4 at 0.3790 0.6177 0.9045
O ×4 at 0.3479 0.1762 0.9154
O ×4 at 0.3105 0.9102 0.9443
O ×4 at 0.9829 0.1960 0.5864
O ×4 at 0.0096 0.6123 0.6354
O ×4 at 0.6409 0.6132 0.1634
O ×4 at 0.9662 0.8984 0.7212
O ×4 at 0.6818 0.1844 0.3056
O ×4 at 0.7139 0.4872 0.3554
O ×4 at 0.6720 0.9984 0.3100
O ×4 at 0.7136 0.6971 0.3826
Volume 276.6 Å³ per formula unit, formation energy -1.473 eV/atom

Dy4Co3
Space group P-3 (No. 147), 21 atoms in the conventional cell
Cell: a = 11.167 Å, c = 4.060 Å
Dy ×6 at 0.6195 0.4853 0.7485
Dy ×6 at 0.7777 0.0234 0.7518
Co ×2 at 0.3333 0.6667 0.7530
Co ×6 at 0.2803 0.8434 0.7494
Co ×1 at 0.0000 0.0000 0.5000
Volume 146.2 Å³ per formula unit, formation energy -0.153 eV/atom

MgMn4O4F4
Space group P1 (No. 1), 13 atoms in the conventional cell
Cell: a = 5.360 Å, b = 5.430 Å, c = 5.734 Å, α = 75.60 °, β = 75.85 °, γ = 74.92 °
Mg ×1 at 0.4223 0.7798 0.1533
Mn ×1 at 0.0705 0.3560 0.8209
Mn ×1 at 0.9348 0.7886 0.1194
Mn ×1 at 0.8249 0.1628 0.4543
Mn ×1 at 0.4767 0.7262 0.6493
O ×1 at 0.0903 0.0445 0.1326
O ×1 at 0.2488 0.6046 0.9527
O ×1 at 0.6340 0.9123 0.3426
O ×1 at 0.7472 0.4429 0.6572
F ×1 at 0.2655 0.5754 0.4628
F ×1 at 0.1803 0.0406 0.6245
F ×1 at 0.7586 0.5048 0.1444
F ×1 at 0.6515 0.9240 0.8432
Volume 153.2 Å³ per formula unit, formation energy -2.500 eV/atom

Li4Co2Cu3Fe3O16
Space group Cm (No. 8), 56 atoms in the conventional cell
Cell: a = 10.122 Å, b = 5.555 Å, c = 9.140 Å, β = 93.73 °
Li ×2 at 0.6611 0.0000 0.1027
Li ×2 at 0.9863 0.0000 0.0028
Li ×2 at 0.5032 0.5000 0.5103
Li ×2 at 0.8502 0.5000 0.6054
Fe ×2 at 0.8282 0.0000 0.7841
Fe ×4 at 0.9151 0.2572 0.2869
Co ×2 at 0.6692 0.0000 0.5160
Co ×2 at 0.8200 0.5000 0.0162
Cu ×4 at 0.5888 0.7519 0.7906
Cu ×2 at 0.6686 0.5000 0.2894
O ×4 at 0.5763 0.7553 0.4021
O ×2 at 0.5368 0.0000 0.6506
O ×2 at 0.6754 0.0000 0.8880
O ×2 at 0.9956 0.0000 0.7026
O ×2 at 0.9914 0.0000 0.1932
O ×4 at 0.7611 0.7883 0.6427
O ×2 at 0.6524 0.5000 0.9199
O ×2 at 0.8379 0.0000 0.3915
O ×4 at 0.7648 0.2750 0.1577
O ×2 at 0.8425 0.5000 0.3955
O ×4 at 0.8911 0.2517 0.9029
O ×2 at 0.9745 0.5000 0.1575
Volume 256.4 Å³ per formula unit, formation energy -1.268 eV/atom

La2IrPd
Space group Fm-3m (No. 225), 16 atoms in the conventional cell
Cell: a = 7.195 Å
La ×8 at 0.2500 0.7500 0.2500
Ir ×4 at 0.0000 0.0000 0.0000
Pd ×4 at 0.0000 0.0000 0.5000
Volume 93.1 Å³ per formula unit, formation energy -0.642 eV/atom

Zr40S27
Space group P1 (No. 1), 67 atoms in the conventional cell
Cell: a = 3.383 Å, b = 3.383 Å, c = 126.335 Å, α = 89.26 °, β = 89.26 °, γ = 60.00 °
Zr: neighbours 0 to 6 S at 2.61–2.65 Å, 0 to 12 Zr at 3.15–3.38 Å
S: neighbours 6 Zr at 2.61–2.65 Å
Volume 1252.1 Å³ per formula unit, formation energy -1.496 eV/atom

Mg5Si6
Space group Cm (No. 8), 44 atoms in the conventional cell
Cell: a = 29.037 Å, b = 3.946 Å, c = 7.085 Å, β = 102.06 °
Mg ×2 at 0.8644 0.5000 0.9842
Mg ×2 at 0.6019 0.5000 0.5502
Mg ×2 at 0.6761 0.0000 0.7804
Mg ×2 at 0.5259 0.0000 0.3066
Mg ×2 at 0.9356 0.0000 0.2360
Mg ×2 at 0.7977 0.5000 0.5299
Mg ×2 at 0.6399 0.0000 0.2769
Mg ×2 at 0.5657 0.0000 0.8351
Mg ×2 at 0.8867 0.0000 0.6663
Mg ×2 at 0.8176 0.0000 0.2160
Si ×2 at 0.8029 0.0000 0.8260
Si ×2 at 0.8774 0.5000 0.3755
Si ×2 at 0.5759 0.5000 0.1519
Si ×2 at 0.6332 0.5000 0.9515
Si ×2 at 0.7501 0.5000 0.8304
Si ×2 at 0.9516 0.5000 0.9230
Si ×2 at 0.5073 0.5000 0.5872
Si ×2 at 0.6982 0.5000 0.5164
Si ×2 at 0.7338 0.0000 0.3302
Si ×2 at 0.9556 0.5000 0.5748
Si ×2 at 0.5008 0.5000 0.9409
Si ×2 at 0.7151 0.5000 0.1068
Volume 198.5 Å³ per formula unit, formation energy 0.076 eV/atom

B
Space group Pm-3 (No. 200), 48 atoms in the conventional cell
Cell: a = 7.272 Å
B ×12 at 0.5000 0.3542 0.1438
B ×12 at 0.8027 0.0000 0.1257
B ×12 at 0.0000 0.7146 0.6318
B ×12 at 0.6899 0.5000 0.8078
Volume 8.0 Å³ per formula unit, formation energy 0.242 eV/atom